# Crystal structures of MgPr5 (computed, ±4 kJ/mol)

A) R32, 190.1 Å³ per formula unit, relative energy 0.0 kJ/mol; a = 6.187 Å, c = 17.202 Å
   Pr (0.683, 0.016, 0.167): 12 Pr at 3.49–4.91 Å, 2 Mg at 3.50 Å
   Pr (0.333, 0.667, 0.003): 12 Pr at 3.55–4.91 Å, 3 Mg at 3.57 Å
   Mg (0.000, 0.000, 0.000): 12 Pr at 3.50–3.57 Å
B) Amm2, 191.3 Å³ per formula unit, relative energy 0.6 kJ/mol; a = 5.774 Å, b = 3.636 Å, c = 18.226 Å
   Pr (0.500, 0.500, 0.495): 12 Pr at 3.53–3.71 Å
   Pr (0.500, 0.000, 0.324): 10 Pr at 3.42–4.67 Å, 4 Mg at 3.50 Å
   Pr (0.500, 0.500, 0.165): 12 Pr at 3.42–4.94 Å, 2 Mg at 3.58 Å
   Pr (0.000, 0.000, 0.445): 2 Mg at 3.50 Å, 12 Pr at 3.53–4.94 Å
   Pr (0.000, 0.000, 0.122): 2 Mg at 3.42 Å, 12 Pr at 3.50–4.67 Å
   Mg (0.000, 0.500, 0.281): 10 Pr at 3.42–3.58 Å


# Crystal structures of MgPrBi2O6 (±6 kJ/mol)

A) Cc, 147.0 Å³ per formula unit, relative energy 1.8 kJ/mol; a = 8.393 Å, b = 8.277 Å, c = 8.470 Å, β = 91.6 °
   Pr: 6 O at 2.16–2.31 Å
   Mg: 6 O at 2.05–2.26 Å
   Bi: 4 to 5 O at 2.11–2.77 Å
   O: 1 Mg at 2.05–2.26 Å, 1 to 2 Bi at 2.11–2.77 Å, 1 Pr at 2.16–2.31 Å
B) R-3, 145.2 Å³ per formula unit, relative energy 17.0 kJ/mol; a = 5.972 Å, c = 14.108 Å
   Pr: 6 O at 2.24 Å
   Mg: 6 O at 2.10 Å
   Bi: 6 O at 2.25–2.50 Å
   O: 1 Mg at 2.10 Å, 1 Pr at 2.24 Å, 2 Bi at 2.25–2.50 Å
C) R-3, 147.6 Å³ per formula unit, relative energy 21.7 kJ/mol; a = 12.083 Å, c = 14.006 Å
   Pr: 6 O at 2.08–2.35 Å
   Mg: 6 O at 2.05–2.31 Å
   Bi: 6 O at 2.12–2.90 Å
   O: 2 Bi at 2.12–2.90 Å, 1 Mg at 2.05–2.31 Å, 1 Pr at 2.08–2.35 Å
D) C2, 146.9 Å³ per formula unit, relative energy 0.0 kJ/mol; a = 9.942 Å, b = 5.941 Å, c = 6.029 Å, β = 124.4 °
   Pr: 6 O at 2.19–2.31 Å
   Mg: 6 O at 2.06–2.18 Å
   Bi: 4 O at 2.13–2.86 Å
   O: 1 Mg at 2.06–2.18 Å, 1 to 2 Bi at 2.13–2.86 Å, 1 Pr at 2.19–2.31 Å
E) Pmn2_1, 143.8 Å³ per formula unit, relative energy 120.5 kJ/mol; a = 8.351 Å, b = 5.996 Å, c = 5.743 Å
   Pr: 8 O at 2.29–3.00 Å
   Mg: 4 O at 1.98–2.35 Å
   Bi: 6 O at 2.17–2.37 Å
   O: 2 Bi at 2.17–2.37 Å, 0 to 1 Mg at 1.98–2.35 Å, 1 to 2 Pr at 2.29–3.00 Å


# Crystal structures of MgPrRe2O8 (±1.9 kcal/mol)

a) C2/m, 169.8 Å³ per formula unit, energy above the lowest 0.0 kcal/mol
   Pr: 6 O at 2.32–2.38 Å
   Mg: 6 O at 2.02–2.19 Å
   Re: 5 O at 1.82–2.09 Å, 1 Re at 2.48 Å
   O: 1 to 2 Re at 1.82–2.09 Å, 0 to 1 Mg at 2.02–2.19 Å, 0 to 1 Pr at 2.32–2.38 Å

b) P1, 174.7 Å³ per formula unit, energy above the lowest 13.9 kcal/mol
   Pr: 6 O at 2.35–2.43 Å
   Mg: 5 O at 1.95–2.02 Å
   Re: 4 O at 1.70–1.94 Å
   O: 1 Re at 1.70–1.94 Å, 0 to 1 Pr at 2.35–2.43 Å, 0 to 1 Mg at 1.95–2.02 Å